## Relaxed crystal structures (computed, machine-learned potential, ±0.7 kcal/mol per atom)

### Bi2Pt2O7
Space group Fd-3m (No. 227), 88 atoms in the conventional cell, origin choice 2
Cell: a = 10.365 Å
Bi ×16 at 0.7500 0.2500 0.5000
Pt ×16 at 0.7500 0.7500 0.5000
O ×8 at 0.6250 0.1250 0.6250
O ×48 at 0.6250 0.4184 0.6250
Volume 139.2 Å³ per formula unit, formation energy −227 kcal/mol
Same arrangement of atoms: Ho2Ru2O7, Lu2Ge2O7, Tb2Pt2O7, Tm2Ru2O7

### Bi3Pt3O11
Space group Pn-3 (No. 201), 68 atoms in the conventional cell, origin choice 2
Cell: a = 9.343 Å
Bi ×8 at 0.6173 0.8827 0.6173
Bi ×4 at 0.0000 0.5000 0.0000
Pt ×12 at 0.2500 0.9074 0.7500
O ×8 at 0.6475 0.8525 0.8525
O ×12 at 0.2500 0.6040 0.2500
O ×24 at 0.5817 0.9615 0.2443
Volume 203.9 Å³ per formula unit, formation energy −354 kcal/mol
Same arrangement of atoms: La3Ru3O11, La3Ir3O11

### BiPtO14
Space group P1 (No. 1), 32 atoms in the conventional cell
Cell: a = 7.477 Å, b = 7.837 Å, c = 9.928 Å, α = 82.50 °, β = 77.63 °, γ = 78.89 °
Bi ×1 at 0.4591 0.3504 0.6714
Bi ×1 at 0.6566 0.8268 0.7018
Pt ×1 at 0.8912 0.0965 0.1031
Pt ×1 at 0.3125 0.1992 0.3256
O ×1 at 0.7607 0.5343 0.2866
O ×1 at 0.5009 0.3191 0.9529
O ×1 at 0.3990 0.6559 0.1352
O ×1 at 0.4668 0.1863 0.9025
O ×1 at 0.2489 0.9824 0.7758
O ×1 at 0.4118 0.0280 0.6682
O ×1 at 0.4678 0.6504 0.6364
O ×1 at 0.1696 0.4089 0.7515
O ×1 at 0.7121 0.8709 0.4749
O ×1 at 0.9078 0.8337 0.4418
O ×1 at 0.7763 0.4711 0.4018
O ×1 at 0.5373 0.7094 0.0723
O ×1 at 0.9498 0.6814 0.9521
O ×1 at 0.3533 0.5850 0.4608
O ×1 at 0.8547 0.0408 0.7850
O ×1 at 0.0607 0.3588 0.6524
O ×1 at 0.4984 0.2277 0.3966
O ×1 at 0.4919 0.4658 0.8566
O ×1 at 0.4056 0.7087 0.5035
O ×1 at 0.0557 0.5930 0.0198
O ×1 at 0.9772 0.7701 0.5506
O ×1 at 0.7660 0.0777 0.6792
O ×1 at 0.2996 0.8734 0.8709
O ×1 at 0.8941 0.4249 0.6847
O ×1 at 0.1648 0.3824 0.2702
O ×1 at 0.0846 0.1919 0.0562
O ×1 at 0.2686 0.9928 0.3110
O ×1 at 0.6967 0.0021 0.1487
Volume 277.6 Å³ per formula unit, formation energy 61 kcal/mol

### Rb2Bi4O7
Space group C2/c (No. 15), 208 atoms in the conventional cell
Cell: a = 20.174 Å, b = 12.815 Å, c = 15.552 Å, β = 95.05 °
Rb ×8 at 0.9156 0.4572 0.2901
Rb ×8 at 0.1751 0.8033 0.7921
Rb ×8 at 0.1629 0.2876 0.7912
Rb ×8 at 0.5787 0.5467 0.7083
Bi ×8 at 0.2408 0.5397 0.6125
Bi ×8 at 0.8248 0.7795 0.9607
Bi ×8 at 0.2547 0.4776 0.3707
Bi ×8 at 0.8441 0.2419 0.9567
Bi ×8 at 0.5972 0.4908 0.9565
Bi ×8 at 0.9907 0.7701 0.6218
Bi ×8 at 0.9945 0.7088 0.1185
Bi ×8 at 0.0762 0.5260 0.9645
O ×4 at 0.0000 0.2848 0.2500
O ×8 at 0.6925 0.6589 0.6570
O ×8 at 0.3145 0.5941 0.0271
O ×8 at 0.2350 0.5222 0.2399
O ×8 at 0.9836 0.4029 0.4680
O ×8 at 0.6625 0.4260 0.6171
O ×8 at 0.2020 0.3118 0.1489
O ×8 at 0.2314 0.3464 0.9685
O ×8 at 0.9051 0.3196 0.1032
O ×8 at 0.3387 0.5883 0.6255
O ×8 at 0.0906 0.6554 0.1227
O ×8 at 0.9328 0.1571 0.9714
O ×4 at 0.0000 0.2377 0.7500
O ×8 at 0.9523 0.4392 0.6480
O ×8 at 0.9412 0.0900 0.1551
Volume 250.3 Å³ per formula unit, formation energy −409 kcal/mol

### Rb3BiO3
Space group P2_13 (No. 198), 28 atoms in the conventional cell
Cell: a = 8.664 Å
Rb ×4 at 0.2870 0.2870 0.2870
Rb ×4 at 0.7080 0.2080 0.2920
Rb ×4 at 0.9718 0.5282 0.4718
Bi ×4 at 0.4817 0.0183 0.9817
O ×12 at 0.4363 0.0045 0.2137
Volume 162.6 Å³ per formula unit, formation energy −242 kcal/mol
Same arrangement of atoms: Cs3BiO3, Rb3SbO3, K3SbO3

### BiRe4O12
Space group P1 (No. 1), 17 atoms in the conventional cell
Cell: a = 4.494 Å, b = 5.136 Å, c = 11.569 Å, α = 91.60 °, β = 91.05 °, γ = 110.58 °
Re ×1 at 0.6595 0.0623 0.7216
Re ×1 at 0.1545 0.9931 0.1398
Re ×1 at 0.8860 0.8684 0.8657
Re ×1 at 0.5160 0.0031 0.3223
Bi ×1 at 0.0529 0.6466 0.5082
O ×1 at 0.4641 0.7550 0.6289
O ×1 at 0.2061 0.0419 0.4212
O ×1 at 0.2825 0.9990 0.8080
O ×1 at 0.7934 0.8901 0.2210
O ×1 at 0.9875 0.2338 0.6370
O ×1 at 0.8575 0.0620 0.9902
O ×1 at 0.5475 0.5157 0.8828
O ×1 at 0.7708 0.4701 0.7972
O ×1 at 0.1992 0.7400 0.0479
O ×1 at 0.7869 0.3360 0.3415
O ×1 at 0.4387 0.6681 0.3925
O ×1 at 0.3859 0.3346 0.1311
Volume 249.8 Å³ per formula unit, formation energy −396 kcal/mol

### Bi9ReO17
Space group P2_1/c (No. 14), 108 atoms in the conventional cell
Cell: a = 9.871 Å, b = 19.555 Å, c = 11.611 Å, β = 125.37 °
Re ×4 at 0.6347 0.9390 0.6796
Bi ×4 at 0.0841 0.7542 0.9016
Bi ×4 at 0.6046 0.7736 0.1838
Bi ×4 at 0.1065 0.5533 0.9395
Bi ×4 at 0.1351 0.9482 0.9396
Bi ×4 at 0.6161 0.9527 0.1758
Bi ×4 at 0.0829 0.1460 0.8913
Bi ×4 at 0.1114 0.3459 0.9494
Bi ×4 at 0.6623 0.3437 0.6957
Bi ×4 at 0.6254 0.1649 0.6885
O ×4 at 0.4568 0.6070 0.1246
O ×4 at 0.6430 0.9555 0.5372
O ×4 at 0.3601 0.9857 0.2396
O ×4 at 0.1951 0.3894 0.6992
O ×4 at 0.4465 0.7430 0.2604
O ×4 at 0.9101 0.7490 0.6701
O ×4 at 0.5160 0.8639 0.2204
O ×4 at 0.6750 0.6320 0.6039
O ×4 at 0.3091 0.7425 0.3973
O ×4 at 0.8263 0.7736 0.3879
O ×4 at 0.8893 0.9383 0.4263
O ×4 at 0.3659 0.5314 0.4802
O ×4 at 0.0850 0.8525 0.3330
O ×4 at 0.1516 0.6574 0.6178
O ×4 at 0.1082 0.6318 0.3121
O ×4 at 0.1270 0.8354 0.5928
O ×4 at 0.0271 0.4763 0.2774
Volume 456.9 Å³ per formula unit, formation energy −795 kcal/mol

### Bi3ReO8
Space group P2_13 (No. 198), 96 atoms in the conventional cell
Cell: a = 11.561 Å
Re ×4 at 0.6177 0.6177 0.6177
Re ×4 at 0.1186 0.1186 0.1186
Bi ×12 at 0.8488 0.8731 0.1204
Bi ×12 at 0.8567 0.1535 0.3893
O ×12 at 0.7374 0.9552 0.0013
O ×12 at 0.7715 0.2925 0.4908
O ×12 at 0.3852 0.7401 0.5710
O ×4 at 0.7829 0.2171 0.7171
O ×4 at 0.2088 0.2912 0.7088
O ×4 at 0.5312 0.5312 0.5312
O ×4 at 0.0309 0.0309 0.0309
O ×12 at 0.6405 0.7522 0.5555
Volume 193.2 Å³ per formula unit, formation energy −388 kcal/mol

---

## Crystal structures of Bi4O5 (±7 meV/atom)

1) Cc, 162.2 Å³ per formula unit, relative energy 13 meV/atom; a = 10.414 Å, b = 11.377 Å, c = 5.503 Å, β = 95.6 °
   Bi: 3 to 5 O at 2.10–2.78 Å
   O: 3 to 4 Bi at 2.10–2.78 Å
2) Cc, 165.3 Å³ per formula unit, relative energy 0 meV/atom; a = 11.181 Å, b = 11.192 Å, c = 5.418 Å, β = 102.8 °
   Bi: 4 to 5 O at 2.11–2.74 Å
   O: 3 to 4 Bi at 2.11–2.74 Å

---

## Mixtures of solids and their lowest-energy products at 0 K

Bi2O3 + 6 Cs = Cs3Bi + Cs3BiO3   -635 ± 20 kJ/mol
NiTe + HfTe2: no products of lower energy found
FeF2 + CrF3: no products of lower energy found

---

## Reactions of solids, 0 K

Bi2O3 + 2 OsO2 -> Bi2Os2O7   4 ± 4 kcal/mol
As2O5 + 3 HgO -> Hg3As2O8   -34 ± 5 kcal/mol
P3N5 + 2 Zn3N2 -> 3 Zn2PN3   -154 ± 14 kcal/mol

---

Bi2O3 + 2 Ag2O -> Ag4Bi2O5   -5 ± 4 kcal/mol
WO2 + 2 HgO -> Hg2WO4   -50 ± 3 kcal/mol
CdS + 4 ZnS -> Zn4CdS5   4 ± 5 kcal/mol
3 P2O5 + 5 Bi2O3 -> 2 Bi5P3O15   -258 ± 15 kcal/mol
Li3N + Sr3N2 -> 3 LiSrN   -10 ± 7 kcal/mol
Ag2Se + 5 Nd2Se3 -> 2 AgNd5Se8   -1 ± 19 kcal/mol
Ga2O3 + 3 Eu2O3 -> 2 Eu3GaO6   -15 ± 8 kcal/mol
Mn3N2 + 2 Sr3N2 -> 3 Sr2MnN2   -25 ± 12 kcal/mol

---

## Relaxed crystal structure (±0.7 kcal/mol per atom)

Bi2O5
Space group Pmc2_1 (No. 26), 14 atoms in the conventional cell
Cell: a = 3.901 Å, b = 6.611 Å, c = 7.599 Å
Bi ×2 at 0.0000 0.5161 0.3923; neighbours 6 O at 2.03–2.19 Å
Bi ×2 at 0.0000 0.9729 0.6326; neighbours 7 O at 2.03–2.84 Å
O ×2 at 0.5000 0.5679 0.3322; neighbours 2 Bi at 2.03 Å
O ×2 at 0.5000 0.8987 0.6691; neighbours 2 Bi at 2.03 Å
O ×2 at 0.0000 0.8453 0.3614; neighbours 3 Bi at 2.11–2.23 Å
O ×2 at 0.0000 0.6342 0.6453; neighbours 3 Bi at 2.08–2.24 Å
O ×2 at 0.0000 0.2184 0.4674; neighbours 3 Bi at 2.05–2.84 Å
Volume 98.0 Å³ per formula unit, formation energy -93 kcal/mol

---

## Relaxed crystal structure (±0.03 eV per atom)

### Bi2O3
Space group P1 (No. 1), 20 atoms in the conventional cell
Cell: a = 5.430 Å, b = 7.751 Å, c = 8.116 Å, α = 85.86 °, β = 88.41 °, γ = 89.90 °
Bi ×1; neighbours 5 O at 2.11–2.77 Å
Bi ×1; neighbours 4 O at 2.08–2.69 Å
Bi ×1; neighbours 4 O at 2.09–2.33 Å
Bi ×1; neighbours 5 O at 2.10–2.68 Å
Bi ×1; neighbours 6 O at 2.09–2.83 Å
Bi ×1; neighbours 7 O at 2.12–2.76 Å
Bi ×1; neighbours 5 O at 2.07–2.87 Å
Bi ×1; neighbours 3 O at 2.03–2.17 Å
O ×1; neighbours 4 Bi at 2.06–2.83 Å
O ×1; neighbours 3 Bi at 2.16–2.39 Å
O ×1; neighbours 3 Bi at 2.09–2.45 Å
O ×1; neighbours 3 Bi at 2.10–2.69 Å
O ×1; neighbours 4 Bi at 2.11–2.87 Å
O ×1; neighbours 3 Bi at 2.13–2.28 Å
O ×1; neighbours 3 Bi at 2.09–2.76 Å
O ×1; neighbours 3 Bi at 2.08–2.44 Å
O ×1; neighbours 3 Bi at 2.03–2.68 Å
O ×1; neighbours 3 Bi at 2.09–2.51 Å
O ×1; neighbours 4 Bi at 2.12–2.44 Å
O ×1; neighbours 3 Bi at 2.10–2.66 Å
Volume 85.1 Å³ per formula unit, formation energy -5.62 eV per formula unit

---

## Median bond lengths in relaxed crystals

bond	neighbours	average length, median (Å)	average length, middle 80% (Å)	crystals	example
Bi(V)–O	6	2.08	2.05–2.11	113	NaCaBiZrO6